## Polymorphs of NaFe9H18S6O44 (calculated, machine-learned potential, ±50 kJ/mol)

1) C2/m, 766.9 Å³ per formula unit, energy above the lowest 0.0 kJ/mol
   Na: 12 O at 2.64–2.96 Å
   Fe: 6 O at 1.93–2.06 Å
   H: 1 O at 0.97 Å
   S: 4 O at 1.45–1.48 Å
   O: 0 to 1 S at 1.45–1.48 Å, 0 to 1 H at 0.97 Å, 0 to 2 Fe at 1.93–2.06 Å, 0 to 1 Na at 2.64–2.96 Å

2) C2/m, 765.8 Å³ per formula unit, energy above the lowest 4.2 kJ/mol
   Na: 12 O at 2.64–2.95 Å
   Fe: 6 O at 1.93–2.06 Å
   H: 1 O at 0.97 Å
   S: 4 O at 1.45–1.48 Å
   O: 0 to 1 S at 1.45–1.48 Å, 0 to 1 H at 0.97 Å, 0 to 2 Fe at 1.93–2.06 Å, 0 to 1 Na at 2.64–2.95 Å


## Polymorphs of NaFeN (±1.9 kJ/mol)

1) Cmmm, 44.9 Å³ per formula unit, energy above the lowest 39.4 kJ/mol; a = 6.707 Å, b = 7.632 Å, c = 3.508 Å
   Na (0.000, 0.285, 0.500): 4 N at 2.49–2.63 Å
   Fe (0.321, 0.500, 0.000): 2 N at 1.78 Å, 1 Fe at 2.40 Å
   N (0.721, 0.500, 0.500): 2 Fe at 1.78 Å, 4 Na at 2.49–2.63 Å
2) P4/mmm, 45.4 Å³ per formula unit, energy above the lowest 51.7 kJ/mol; a = 3.567 Å, c = 3.568 Å
   Na (0.500, 0.500, 0.500): 4 N at 2.52 Å
   Fe (0.000, 0.000, 0.000): 2 N at 1.78 Å
   N (0.000, 0.000, 0.500): 2 Fe at 1.78 Å, 4 Na at 2.52 Å
3) P6_3mc, 43.8 Å³ per formula unit, energy above the lowest 0.0 kJ/mol; a = 3.328 Å, c = 9.137 Å
   Na (0.667, 0.333, 0.764): 4 N at 2.64–2.72 Å
   Fe (0.000, 0.000, 0.528): 3 N at 1.93 Å
   N (0.333, 0.667, 0.552): 3 Fe at 1.93 Å, 4 Na at 2.64–2.72 Å